Relaxed crystal structures (computed, from a machine-learned potential, ±0.04 eV/atom)

PdAcO3
Space group Pm-3m (No. 221), 5 atoms in the conventional cell
Cell: a = 4.027 Å
Ac ×1; neighbours 12 O at 2.85 Å
Pd ×1; neighbours 6 O at 2.01 Å
O ×3; neighbours 2 Pd at 2.01 Å, 4 Ac at 2.85 Å
Volume 65.3 Å³ per formula unit, formation energy −2.080 eV/atom
Same arrangement of atoms: SmGeO3, NpAlO3, NiYO3, AcTiO3

AcScO3
Space group Pm-3m (No. 221), 5 atoms in the conventional cell
Cell: a = 4.078 Å
Ac ×1; neighbours 12 O at 2.88 Å
Sc ×1; neighbours 6 O at 2.04 Å
O ×3; neighbours 2 Sc at 2.04 Å, 4 Ac at 2.88 Å
Volume 67.8 Å³ per formula unit, formation energy −3.837 eV/atom
Same arrangement of atoms: BaMoO3, HgVO3, CeGaO3, YbWO3

AcSiO3
Space group Cm (No. 8), 10 atoms in the conventional cell
Cell: a = 6.636 Å, b = 7.174 Å, c = 4.222 Å, β = 125.74 °
Ac ×2; neighbours 8 O at 2.44–3.25 Å
Si ×2; neighbours 3 O at 1.61 Å
O ×4; neighbours 1 Si at 1.62 Å, 3 Ac at 2.54–3.25 Å
O ×2; neighbours 1 Si at 1.61 Å, 2 Ac at 2.44–2.55 Å
Volume 81.6 Å³ per formula unit, formation energy −3.017 eV/atom

AcTiO3
Space group Pm-3m (No. 221), 5 atoms in the conventional cell
Cell: a = 3.973 Å
Ac ×1; neighbours 12 O at 2.81 Å
Ti ×1; neighbours 6 O at 1.99 Å
O ×3; neighbours 2 Ti at 1.99 Å, 4 Ac at 2.81 Å
Volume 62.7 Å³ per formula unit, formation energy −3.509 eV/atom
Same arrangement of atoms: CsRuO3, AgLaO3, YbAlO3, KLuO3

---

Relaxed crystal structure

### AcVO3
Space group Pm-3m (No. 221), 5 atoms in the conventional cell
Cell: a = 3.946 Å
Ac ×1 at 0.0000 0.0000 0.0000; neighbours 12 O at 2.79 Å
V ×1 at 0.5000 0.5000 0.5000; neighbours 6 O at 1.97 Å
O ×3 at 0.5000 0.5000 0.0000; neighbours 2 V at 1.97 Å, 4 Ac at 2.79 Å
Volume 61.4 Å³ per formula unit, formation energy -3.263 eV/atom
Same arrangement of atoms: HgTiO3, KCoF3, KAgF3, NaTiO3